Crystal structure (calculated, ±5 kJ/mol per atom)

ZrCuSiAs
Space group P4/nmm (No. 129), 8 atoms in the conventional cell, origin choice 2
Cell: a = 3.640 Å, c = 9.615 Å
Zr ×2 at 0.2500 0.2500 0.7778; neighbours 4 As at 2.74 Å, 4 Si at 2.81 Å, 4 Cu at 3.23 Å, 4 Zr at 3.64 Å
Cu ×2 at 0.2500 0.7500 0.5000; neighbours 4 As at 2.51 Å, 4 Cu at 2.57 Å, 4 Zr at 3.23 Å
Si ×2 at 0.7500 0.2500 0.0000; neighbours 4 Si at 2.57 Å, 4 Zr at 2.81 Å
As ×2 at 0.2500 0.2500 0.3209; neighbours 4 Cu at 2.51 Å, 4 Zr at 2.74 Å
Volume 63.7 Å³ per formula unit, formation energy -275 kJ/mol